Relaxed crystal structures (calculated, ±0.05 eV/atom)

### Mg4Ni5Te3O18
Space group C2/c (No. 15), 120 atoms in the conventional cell
Cell: a = 14.603 Å, b = 8.749 Å, c = 10.146 Å, β = 95.41 °
Mg ×8; neighbours 4 O at 1.90–1.99 Å
Mg ×8; neighbours 5 O at 1.90–2.14 Å
Ni ×8; neighbours 6 O at 1.95–2.34 Å
Ni ×8; neighbours 6 O at 1.99–2.20 Å
Ni ×4; neighbours 6 O at 2.04–2.08 Å
Te ×8; neighbours 6 O at 1.88–1.95 Å
Te ×4; neighbours 6 O at 1.90–1.95 Å
O ×8; neighbours 1 Te at 1.94 Å, 2 Mg at 1.97 Å, 1 Ni at 2.34 Å
O ×8; neighbours 1 Te at 1.95 Å, 2 Ni at 2.10 Å, 1 Mg at 2.14 Å
O ×8; neighbours 1 Te at 1.90 Å, 2 Ni at 1.99–2.04 Å
O ×8; neighbours 1 Te at 1.90 Å, 2 Ni at 2.04–2.08 Å
O ×8; neighbours 1 Te at 1.92 Å, 2 Mg at 2.02–2.05 Å, 1 Ni at 2.20 Å
O ×8; neighbours 1 Te at 1.92 Å, 2 Mg at 1.93–2.05 Å, 1 Ni at 2.06 Å
O ×8; neighbours 1 Mg at 1.90 Å, 1 Te at 1.95 Å, 2 Ni at 2.02–2.12 Å
O ×8; neighbours 1 Te at 1.88 Å, 1 Mg at 1.90 Å, 1 Ni at 1.95 Å
O ×8; neighbours 1 Te at 1.94 Å, 3 Ni at 2.02–2.17 Å
Volume 322.6 Å³ per formula unit, formation energy -1.771 eV/atom

### MgNi2Fe3SbP6O24
Space group P1 (No. 1), 37 atoms in the conventional cell
Cell: a = 8.330 Å, b = 8.371 Å, c = 8.445 Å, α = 61.49 °, β = 61.60 °, γ = 62.44 °
Mg ×1; neighbours 6 O at 1.99–2.34 Å
Fe ×1; neighbours 6 O at 1.90–2.04 Å
Fe ×1; neighbours 6 O at 2.03–2.16 Å
Fe ×1; neighbours 6 O at 1.94–2.28 Å
Ni ×1; neighbours 6 O at 2.04–2.34 Å
Ni ×1; neighbours 6 O at 2.00–2.28 Å
Sb ×1; neighbours 6 O at 1.89–2.02 Å
P ×1; neighbours 4 O at 1.49–1.58 Å
P ×1; neighbours 4 O at 1.48–1.61 Å
P ×1; neighbours 4 O at 1.51–1.57 Å
P ×1; neighbours 4 O at 1.48–1.60 Å
P ×1; neighbours 4 O at 1.49–1.63 Å
P ×1; neighbours 4 O at 1.48–1.64 Å
O ×1; neighbours 1 P at 1.48 Å, 1 Fe at 2.03 Å
O ×1; neighbours 1 P at 1.48 Å, 1 Fe at 2.04 Å
O ×1; neighbours 1 P at 1.55 Å, 1 Fe at 2.01 Å, 1 Ni at 2.06 Å
O ×1; neighbours 1 P at 1.49 Å, 1 Fe at 2.08 Å
O ×1; neighbours 1 P at 1.58 Å, 1 Sb at 1.89 Å
O ×1; neighbours 1 P at 1.52 Å, 1 Ni at 2.00 Å, 1 Fe at 2.12 Å
O ×1; neighbours 1 P at 1.53 Å, 1 Fe at 2.04 Å, 1 Ni at 2.08 Å
O ×1; neighbours 1 P at 1.51 Å, 1 Ni at 2.08 Å, 1 Fe at 2.11 Å
O ×1; neighbours 1 P at 1.50 Å, 1 Fe at 1.92 Å
O ×1; neighbours 1 P at 1.51 Å, 1 Ni at 2.07 Å, 1 Fe at 2.16 Å
O ×1; neighbours 1 P at 1.60 Å, 1 Sb at 1.98 Å, 1 Ni at 2.17 Å
O ×1; neighbours 1 P at 1.54 Å, 1 Fe at 2.01 Å, 1 Mg at 2.34 Å
O ×1; neighbours 1 P at 1.61 Å, 1 Sb at 1.96 Å, 1 Mg at 2.17 Å
O ×1; neighbours 1 P at 1.53 Å, 1 Ni at 2.04 Å, 1 Fe at 2.04 Å
O ×1; neighbours 1 P at 1.55 Å, 1 Mg at 2.06 Å, 1 Fe at 2.28 Å, 1 Ni at 2.28 Å
O ×1; neighbours 1 P at 1.57 Å, 1 Sb at 1.89 Å
O ×1; neighbours 1 P at 1.51 Å, 1 Ni at 2.06 Å, 1 Fe at 2.27 Å
O ×1; neighbours 1 P at 1.63 Å, 1 Sb at 2.02 Å, 1 Ni at 2.29 Å
O ×1; neighbours 1 P at 1.56 Å, 1 Fe at 2.12 Å, 1 Mg at 2.15 Å, 1 Ni at 2.17 Å
O ×1; neighbours 1 P at 1.49 Å, 1 Fe at 1.90 Å
O ×1; neighbours 1 P at 1.48 Å, 1 Fe at 1.94 Å
O ×1; neighbours 1 P at 1.64 Å, 1 Sb at 2.01 Å, 1 Mg at 2.23 Å, 1 Ni at 2.34 Å
O ×1; neighbours 1 P at 1.52 Å, 1 Mg at 1.99 Å, 1 Fe at 2.20 Å
O ×1; neighbours 1 P at 1.49 Å, 1 Fe at 1.97 Å
Volume 433.5 Å³ per formula unit, formation energy -2.148 eV/atom

### Be13Y
Space group Fm-3c (No. 226), 112 atoms in the conventional cell
Cell: a = 10.164 Å
Y ×8; neighbours 24 Be at 2.99 Å
Be ×8; neighbours 12 Be at 2.13 Å
Be ×96; neighbours 10 Be at 2.13–2.31 Å, 2 Y at 2.99 Å
Volume 131.2 Å³ per formula unit, formation energy -0.198 eV/atom
Same arrangement of atoms: Be13Zr, Be13Pa, KCd13, Be13Pu

### Cu3As
Space group P-3c1 (No. 165), 24 atoms in the conventional cell
Cell: a = 7.138 Å, c = 7.362 Å
Cu ×2; neighbours 3 As at 2.41 Å, 6 Cu at 2.76 Å
Cu ×4; neighbours 3 As at 2.46 Å, 9 Cu at 2.71–2.81 Å
Cu ×12; neighbours 4 As at 2.46–2.99 Å, 8 Cu at 2.58–2.81 Å
As ×6; neighbours 11 Cu at 2.41–2.99 Å
Volume 54.1 Å³ per formula unit, formation energy -0.019 eV/atom
Same arrangement of atoms: Mg3Au, Cu3P

### Mg3Cr8FeO16
Space group R3m (No. 160), 84 atoms in the conventional cell
Cell: a = 5.886 Å, c = 28.839 Å
Mg ×3; neighbours 4 O at 1.96 Å
Mg ×3; neighbours 4 O at 1.96 Å
Mg ×3; neighbours 4 O at 1.96 Å
Cr ×3; neighbours 6 O at 1.99 Å
Cr ×3; neighbours 6 O at 1.99 Å
Cr ×9; neighbours 6 O at 1.99 Å
Cr ×9; neighbours 6 O at 1.99 Å
Fe ×3; neighbours 4 O at 1.98 Å
O ×3; neighbours 1 Mg at 1.96 Å, 3 Cr at 1.99 Å
O ×3; neighbours 1 Fe at 1.98 Å, 3 Cr at 1.99 Å
O ×9; neighbours 1 Fe at 1.98 Å, 3 Cr at 1.99 Å
O ×9; neighbours 1 Mg at 1.96 Å, 3 Cr at 1.99 Å
O ×3; neighbours 1 Mg at 1.96 Å, 3 Cr at 1.99 Å
O ×3; neighbours 1 Mg at 1.96 Å, 3 Cr at 1.99 Å
O ×9; neighbours 1 Mg at 1.96 Å, 3 Cr at 1.99 Å
O ×9; neighbours 1 Mg at 1.97 Å, 3 Cr at 1.99 Å
Volume 288.4 Å³ per formula unit, formation energy -2.504 eV/atom
Same arrangement of atoms: CuMn3Cr8S16, Cu3MnCr8S16, Zn3MnCr8Se16, Zn3Cr8FeS16

### BaCuYTiO5
Space group P4mm (No. 99), 9 atoms in the conventional cell
Cell: a = 3.901 Å, c = 7.670 Å
Ba ×1; neighbours 12 O at 2.82–3.41 Å
Y ×1; neighbours 8 O at 2.36–2.45 Å
Ti ×1; neighbours 5 O at 1.77–2.00 Å
Cu ×1; neighbours 4 O at 1.95 Å
O ×2; neighbours 2 Ti at 2.00 Å, 2 Y at 2.45 Å, 2 Ba at 3.41 Å
O ×2; neighbours 2 Cu at 1.95 Å, 2 Y at 2.36 Å, 2 Ba at 2.84 Å
O ×1; neighbours 1 Ti at 1.77 Å, 4 Ba at 2.82 Å
Volume 116.7 Å³ per formula unit, formation energy -2.923 eV/atom
Same arrangement of atoms: BaCuYWO5

### Mg14LaB
Space group P-6m2 (No. 187), 16 atoms in the conventional cell
Cell: a = 6.447 Å, c = 10.110 Å
La ×1; neighbours 12 Mg at 3.23–3.30 Å
Mg ×3; neighbours 10 Mg at 3.04–3.41 Å, 2 La at 3.23 Å
Mg ×3; neighbours 10 Mg at 2.99–3.36 Å
Mg ×6; neighbours 10 Mg at 2.99–3.37 Å, 1 La at 3.30 Å
Mg ×2; neighbours 12 Mg at 3.09–3.25 Å
B ×1
Volume 363.9 Å³ per formula unit, formation energy 0.188 eV/atom
Same arrangement of atoms: Mg14ZrB, Mg14VB

### Li2NiO3
Space group C2/c (No. 15), 48 atoms in the conventional cell
Cell: a = 4.832 Å, b = 8.375 Å, c = 9.447 Å, β = 99.94 °
Li ×8; neighbours 6 O at 1.99–2.12 Å
Li ×4; neighbours 6 O at 1.97–2.11 Å
Li ×4; neighbours 6 O at 2.01 Å
Ni ×4; neighbours 6 O at 1.87 Å
Ni ×4; neighbours 6 O at 1.87 Å
O ×8; neighbours 2 Ni at 1.88 Å, 4 Li at 1.97–2.08 Å
O ×8; neighbours 2 Ni at 1.87 Å, 4 Li at 1.99–2.11 Å
O ×8; neighbours 2 Ni at 1.87 Å, 4 Li at 1.99–2.12 Å
Volume 47.1 Å³ per formula unit, formation energy -1.662 eV/atom